Relaxed crystal structures (computed, ±0.07 eV/atom)

TiCrSi4
Space group P2 (No. 3), 18 atoms in the conventional cell
Cell: a = 4.577 Å, b = 12.737 Å, c = 4.596 Å, β = 119.61 °
Ti ×1; neighbours 10 Si at 2.53–2.70 Å, 2 Ti at 3.12 Å, 2 Cr at 3.16 Å
Ti ×1; neighbours 10 Si at 2.52–2.70 Å, 4 Cr at 3.10–3.13 Å
Ti ×1; neighbours 10 Si at 2.54–2.70 Å, 2 Ti at 3.12 Å, 2 Cr at 3.14 Å
Cr ×1; neighbours 10 Si at 2.45–2.67 Å, 2 Cr at 3.12 Å, 2 Ti at 3.14 Å
Cr ×1; neighbours 10 Si at 2.50–2.68 Å, 4 Ti at 3.13–3.16 Å
Cr ×1; neighbours 10 Si at 2.46–2.67 Å, 2 Ti at 3.10 Å, 2 Cr at 3.12 Å
Si ×2; neighbours 4 Si at 2.46–2.64 Å, 4 Cr at 2.46–2.67 Å, 1 Ti at 2.54 Å
Si ×2; neighbours 4 Si at 2.47–2.66 Å, 2 Ti at 2.52 Å, 3 Cr at 2.63–2.68 Å
Si ×2; neighbours 4 Cr at 2.45–2.67 Å, 4 Si at 2.46–2.61 Å, 1 Ti at 2.52 Å
Si ×2; neighbours 3 Si at 2.47–2.57 Å, 1 Cr at 2.51 Å, 4 Ti at 2.56–2.70 Å
Si ×2; neighbours 3 Si at 2.48–2.53 Å, 2 Cr at 2.50 Å, 3 Ti at 2.62–2.70 Å
Si ×2; neighbours 3 Si at 2.48–2.54 Å, 1 Cr at 2.49 Å, 4 Ti at 2.56–2.70 Å
Volume 77.7 Å³ per formula unit, formation energy -0.364 eV/atom

Ti3Cr17Si12
Space group Amm2 (No. 38), 64 atoms in the conventional cell
Cell: a = 13.010 Å, b = 13.006 Å, c = 4.678 Å
Ti ×2; neighbours 2 Ti at 2.34 Å, 4 Si at 2.54 Å, 8 Cr at 2.87 Å
Ti ×2; neighbours 10 Cr at 2.34–2.85 Å, 4 Si at 2.53 Å
Ti ×2; neighbours 2 Ti at 2.34 Å, 4 Si at 2.54 Å, 8 Cr at 2.87 Å
Cr ×8; neighbours 6 Si at 2.41–2.72 Å, 8 Cr at 2.61–3.08 Å, 1 Ti at 2.85 Å
Cr ×8; neighbours 6 Si at 2.40–2.70 Å, 7 Cr at 2.68–3.07 Å, 2 Ti at 2.87 Å
Cr ×8; neighbours 6 Si at 2.40–2.73 Å, 8 Cr at 2.64–3.08 Å, 1 Ti at 2.85 Å
Cr ×8; neighbours 6 Si at 2.42–2.70 Å, 7 Cr at 2.64–3.08 Å, 2 Ti at 2.88 Å
Cr ×2; neighbours 2 Ti at 2.34 Å, 4 Si at 2.47 Å, 8 Cr at 2.86 Å
Si ×8; neighbours 2 Si at 2.34 Å, 8 Cr at 2.46–2.48 Å
Si ×4; neighbours 9 Cr at 2.42–2.73 Å, 1 Ti at 2.53 Å
Si ×4; neighbours 8 Cr at 2.40–2.70 Å, 2 Ti at 2.54 Å
Si ×4; neighbours 9 Cr at 2.41–2.72 Å, 1 Ti at 2.53 Å
Si ×4; neighbours 8 Cr at 2.40–2.70 Å, 2 Ti at 2.54 Å
Volume 395.8 Å³ per formula unit, formation energy -0.286 eV/atom

TmCr2Si2
Space group I4/mmm (No. 139), 10 atoms in the conventional cell
Cell: a = 3.843 Å, c = 10.640 Å
Tm ×2; neighbours 8 Si at 2.97 Å, 8 Cr at 3.28 Å, 4 Tm at 3.84 Å
Cr ×4; neighbours 4 Si at 2.42 Å, 4 Cr at 2.72 Å, 4 Tm at 3.28 Å
Si ×4; neighbours 1 Si at 2.39 Å, 4 Cr at 2.42 Å, 4 Tm at 2.97 Å
Volume 78.6 Å³ per formula unit, formation energy -0.473 eV/atom

U2Cr3Si
Space group P6_3/mmc (No. 194), 12 atoms in the conventional cell
Cell: a = 5.170 Å, c = 8.078 Å
U ×4; neighbours 4 U at 2.72–3.27 Å, 9 Cr at 2.92–3.05 Å, 3 Si at 3.06 Å
Cr ×6; neighbours 4 Cr at 2.50–2.67 Å, 2 Si at 2.54 Å, 6 U at 2.92–3.05 Å
Si ×2; neighbours 6 Cr at 2.54 Å, 6 U at 3.06 Å
Volume 93.5 Å³ per formula unit, formation energy -0.099 eV/atom

YUCr4Si4
Space group P4/mmm (No. 123), 10 atoms in the conventional cell
Cell: a = 3.888 Å, c = 10.603 Å
Y ×1; neighbours 8 Si at 3.00 Å, 8 Cr at 3.30 Å, 4 Y at 3.89 Å
U ×1; neighbours 8 Si at 3.00 Å, 8 Cr at 3.27 Å, 4 U at 3.89 Å
Cr ×4; neighbours 4 Si at 2.42 Å, 4 Cr at 2.75 Å, 2 U at 3.27 Å, 2 Y at 3.30 Å
Si ×2; neighbours 1 Si at 2.38 Å, 4 Cr at 2.42 Å, 4 U at 3.00 Å
Si ×2; neighbours 1 Si at 2.42 Å, 4 Cr at 2.43 Å, 4 Y at 3.00 Å
Volume 160.2 Å³ per formula unit, formation energy -0.420 eV/atom

VCrSi
Space group Amm2 (No. 38), 24 atoms in the conventional cell
Cell: a = 7.511 Å, b = 4.777 Å, c = 8.442 Å
V ×4; neighbours 5 Si at 2.69–2.78 Å, 7 Cr at 2.78–2.83 Å, 4 V at 2.83–2.99 Å
V ×4; neighbours 7 Si at 2.71–2.81 Å, 5 Cr at 2.73–2.89 Å, 4 V at 2.78–2.99 Å
Cr ×4; neighbours 2 Cr at 2.33 Å, 4 Si at 2.36–2.41 Å, 6 V at 2.80–2.89 Å
Cr ×4; neighbours 4 Cr at 2.32–2.45 Å, 2 Si at 2.36–2.49 Å, 6 V at 2.73–2.83 Å
Si ×2; neighbours 6 Cr at 2.36–2.49 Å, 6 V at 2.71–2.78 Å
Si ×4; neighbours 4 Si at 2.33–2.49 Å, 2 Cr at 2.36 Å, 6 V at 2.71–2.81 Å
Si ×2; neighbours 4 Si at 2.36–2.49 Å, 2 Cr at 2.37 Å, 6 V at 2.69–2.76 Å
Volume 37.9 Å³ per formula unit, formation energy -0.167 eV/atom

V3Cr3Si2
Space group R32 (No. 155), 24 atoms in the conventional cell
Cell: a = 6.518 Å, c = 7.988 Å
V ×9; neighbours 6 Cr at 2.31–2.82 Å, 4 Si at 2.58 Å, 4 V at 2.82 Å
Cr ×9; neighbours 6 V at 2.31–2.82 Å, 4 Si at 2.57 Å, 4 Cr at 2.82 Å
Si ×6; neighbours 6 Cr at 2.57 Å, 6 V at 2.58 Å
Volume 98.0 Å³ per formula unit, formation energy -0.408 eV/atom

VCrSi4
Space group P2 (No. 3), 18 atoms in the conventional cell
Cell: a = 4.481 Å, b = 12.638 Å, c = 4.491 Å, β = 119.79 °
V ×1; neighbours 10 Si at 2.48–2.62 Å, 2 V at 3.07 Å, 2 Cr at 3.08 Å
V ×1; neighbours 10 Si at 2.48–2.60 Å, 4 Cr at 3.08 Å
V ×1; neighbours 10 Si at 2.48–2.61 Å, 2 V at 3.07 Å, 2 Cr at 3.08 Å
Cr ×1; neighbours 10 Si at 2.46–2.61 Å, 2 Cr at 3.07 Å, 2 V at 3.08 Å
Cr ×1; neighbours 10 Si at 2.47–2.62 Å, 4 V at 3.08 Å
Cr ×1; neighbours 10 Si at 2.46–2.61 Å, 2 Cr at 3.07 Å, 2 V at 3.08 Å
Si ×2; neighbours 4 Cr at 2.46–2.61 Å, 5 Si at 2.46–2.62 Å, 1 V at 2.48 Å
Si ×2; neighbours 5 Si at 2.46–2.62 Å, 2 V at 2.48 Å, 3 Cr at 2.57–2.62 Å
Si ×2; neighbours 5 Si at 2.46–2.62 Å, 4 Cr at 2.46–2.61 Å, 1 V at 2.48 Å
Si ×2; neighbours 5 Si at 2.46–2.63 Å, 1 Cr at 2.47 Å, 4 V at 2.49–2.62 Å
Si ×2; neighbours 5 Si at 2.46–2.62 Å, 2 Cr at 2.48 Å, 3 V at 2.58–2.60 Å
Si ×2; neighbours 5 Si at 2.46–2.64 Å, 1 Cr at 2.48 Å, 4 V at 2.49–2.61 Å
Volume 73.6 Å³ per formula unit, formation energy -0.350 eV/atom